Rb2NbCl6 polymorphs (calculated, machine-learned potential, ±1.4 kcal/mol)

a) I4/mmm, 244.9 Å³ per formula unit, energy above the lowest 0.0 kcal/mol; a = 7.213 Å, c = 9.415 Å
   Rb (0.500, 0.000, 0.750): 12 Cl at 3.47–3.61 Å
   Nb (0.000, 0.000, 0.000): 6 Cl at 2.37–2.43 Å
   Cl (0.500, 0.500, 0.249): 1 Nb at 2.37 Å, 4 Rb at 3.61 Å
   Cl (0.761, 0.239, 0.000): 1 Nb at 2.43 Å, 4 Rb at 3.47 Å
b) Fm-3m, 244.4 Å³ per formula unit, energy above the lowest 0.3 kcal/mol; a = 9.925 Å
   Rb (0.250, 0.250, 0.750): 12 Cl at 3.51 Å
   Nb (0.000, 0.000, 0.000): 6 Cl at 2.41 Å
   Cl (0.757, 0.000, 0.000): 1 Nb at 2.41 Å, 4 Rb at 3.51 Å

* * *

Relaxed crystal structure (±0.05 eV/atom)

### Rb6Nb6H14O27
Space group P1 (No. 1), 106 atoms in the conventional cell
Cell: a = 9.731 Å, b = 10.564 Å, c = 17.057 Å, α = 72.33 °, β = 75.09 °, γ = 62.62 °
Rb: neighbours 7 to 10 O at 2.76–3.71 Å
Nb: neighbours 6 to 7 O at 1.77–2.67 Å
H: neighbours 1 O at 0.97–1.00 Å
O: neighbours 0 to 6 Nb at 1.77–2.67 Å, 0 to 4 Rb at 2.76–3.71 Å, 0 to 2 H at 0.97–1.00 Å
Volume 734.6 Å³ per formula unit, formation energy -1.882 eV/atom

* * *

RbNbSiO5 polymorphs (±1.2 kcal/mol)

a) P2_12_12_1, 124.3 Å³ per formula unit, relative energy 0.0 kcal/mol; a = 7.247 Å, b = 10.229 Å, c = 20.128 Å
   Rb: 11 to 12 O at 2.86–3.72 Å
   Nb: 6 O at 1.85–2.08 Å
   Si: 4 O at 1.59–1.65 Å
   O: 0 to 2 Nb at 1.85–2.08 Å, 1 to 3 Rb at 2.86–3.72 Å, 0 to 2 Si at 1.59–1.65 Å
b) C2, 126.3 Å³ per formula unit, relative energy 0.8 kcal/mol; a = 39.962 Å, b = 10.231 Å, c = 10.222 Å, β = 104.8 °
   Rb: 8 to 14 O at 2.75–3.75 Å
   Nb: 6 O at 1.83–2.10 Å
   Si: 4 O at 1.61–1.65 Å
   O: 0 to 2 Si at 1.61–1.65 Å, 0 to 2 Nb at 1.83–2.10 Å, 1 to 3 Rb at 2.75–3.75 Å